## Crystal structures of Zn2AlH12SbO12 (calculated, ±4 kcal/mol)

A) P-3, 243.1 Å³ per formula unit, relative energy 0.0 kcal/mol
   Al: 6 O at 1.91 Å
   Zn: 6 O at 2.09–2.14 Å
   Sb: 6 O at 1.96 Å
   H: 1 O at 0.97 Å
   O: 1 H at 0.97 Å, 0 to 1 Al at 1.91 Å, 0 to 2 Zn at 2.09–2.14 Å, 0 to 1 Sb at 1.96 Å

B) P1, 294.3 Å³ per formula unit, relative energy 627.5 kcal/mol
   Al: 0 to 4 H at 1.57–1.67 Å, 0 to 6 O at 1.80–2.06 Å
   Zn: 1 to 4 H at 1.54–1.82 Å, 1 to 3 O at 1.92–2.22 Å
   Sb: 4 to 6 O at 1.98–2.24 Å
   H: 0 to 2 Zn at 1.54–1.82 Å, 0 to 1 O at 0.96–1.06 Å, 0 to 1 Al at 1.57–1.67 Å
   O: 0 to 1 O at 1.32–1.50 Å, 0 to 1 Sb at 1.98–2.24 Å, 0 to 1 H at 0.96–1.06 Å, 0 to 1 Al at 1.80–2.06 Å, 0 to 1 Zn at 1.92–2.22 Å


## Relaxed crystal structure (±0.03 eV/atom)

### MgZn2Sb4O12
Space group P1 (No. 1), 19 atoms in the conventional cell
Cell: a = 4.731 Å, b = 4.830 Å, c = 9.978 Å, α = 82.09 °, β = 83.05 °, γ = 87.88 °
Mg ×1 at 0.1381 0.6460 0.1933; neighbours 5 O at 1.92–2.31 Å
Zn ×1 at 0.9015 0.8846 0.9645; neighbours 5 O at 1.98–2.29 Å
Zn ×1 at 0.5077 0.5367 0.4992; neighbours 6 O at 2.05–2.20 Å
Sb ×1 at 0.4164 0.4446 0.8266; neighbours 6 O at 1.97–2.05 Å
Sb ×1 at 0.0553 0.0678 0.3722; neighbours 6 O at 1.90–2.25 Å
Sb ×1 at 0.6816 0.3368 0.1329; neighbours 4 O at 1.91–2.24 Å
Sb ×1 at 0.9556 0.9879 0.6757; neighbours 6 O at 1.98–2.01 Å
O ×1 at 0.2577 0.6853 0.6771; neighbours 2 Sb at 1.97–2.01 Å, 1 Zn at 2.20 Å
O ×1 at 0.6566 0.2901 0.6757; neighbours 2 Sb at 1.99 Å, 1 Zn at 2.16 Å
O ×1 at 0.3004 0.7547 0.3480; neighbours 1 Sb at 1.90 Å, 1 Mg at 1.95 Å, 1 Zn at 2.05 Å
O ×1 at 0.3074 0.2781 0.2257; neighbours 2 Sb at 1.91–1.96 Å, 1 Mg at 1.92 Å
O ×1 at 0.8759 0.9744 0.1851; neighbours 1 Mg at 1.98 Å, 2 Sb at 1.98–2.25 Å, 1 Zn at 2.29 Å
O ×1 at 0.7281 0.7327 0.8173; neighbours 2 Sb at 1.98–2.05 Å, 1 Zn at 2.00 Å
O ×1 at 0.5795 0.1735 0.9701; neighbours 2 Sb at 2.01 Å, 1 Zn at 2.03 Å
O ×1 at 0.2003 0.2038 0.5247; neighbours 2 Sb at 1.94–1.98 Å, 1 Zn at 2.18 Å
O ×1 at 0.7982 0.8585 0.5184; neighbours 2 Sb at 1.97–2.00 Å, 1 Zn at 2.16 Å
O ×1 at 0.2168 0.6064 0.9844; neighbours 1 Sb at 1.98 Å, 1 Zn at 1.98 Å, 1 Mg at 2.11 Å
O ×1 at 0.7997 0.3857 0.3394; neighbours 2 Sb at 1.94–2.24 Å, 1 Zn at 2.17 Å, 1 Mg at 2.31 Å
O ×1 at 0.1233 0.1524 0.8199; neighbours 2 Sb at 1.99–2.03 Å, 1 Zn at 2.02 Å
Volume 224.1 Å³ per formula unit, formation energy -1.687 eV/atom


## Crystal structures of KZnSb (±7 meV/atom)

A) P-6m2, 92.2 Å³ per formula unit, relative energy 15 meV/atom
   K: 6 Sb at 3.70 Å, 6 Zn at 3.70 Å, 6 K at 4.49 Å
   Zn: 3 Sb at 2.59 Å, 6 K at 3.70 Å
   Sb: 3 Zn at 2.59 Å, 6 K at 3.70 Å

B) P6_3/mmc, 91.0 Å³ per formula unit, relative energy 0 meV/atom
   K: 6 Zn at 3.67 Å, 6 Sb at 3.67 Å, 6 K at 4.51 Å
   Zn: 3 Sb at 2.60 Å, 6 K at 3.67 Å
   Sb: 3 Zn at 2.60 Å, 6 K at 3.67 Å


## ScZ2 in P6_3/mmc (No. 194): Z = Mn, Tc and Re (±0.05 eV/atom)

| compound | a (Å) | c (Å) | volume per formula unit (Å³) | shortest distance from Z (Å) | formation energy (eV/atom) |
| --- | --- | --- | --- | --- | --- |
| ScMn2 | 5.001 | 8.216 | 44.5 | 2.43 | -0.160 |
| ScTc2 | 5.206 | 8.562 | 50.2 | 2.52 | -0.302 |
| ScRe2 | 5.255 | 8.558 | 51.2 | 2.55 | -0.305 |


## ScZ2 in P6_3/mmc (No. 194): Z = Fe, Ru and Os (±5 kJ/mol per atom)

| compound | a (Å) | c (Å) | shortest distance from Z (Å) | formation energy (kJ/mol) |
| --- | --- | --- | --- | --- |
| ScFe2 | 4.960 | 8.092 | 2.46 | -59 |
| ScRu2 | 5.107 | 8.538 | 2.47 | -101 |
| ScOs2 | 5.173 | 8.508 | 2.49 | -99 |


## Sc5L3 in P6_3/mcm (No. 193): L = Si, Ge and Sn (±0.05 eV/atom)

| compound | a (Å) | c (Å) | L–Sc distance (Å) | formation energy from the elements (eV/atom) |
| --- | --- | --- | --- | --- |
| Sc5Si3 | 7.849 | 5.793 | 2.71 | -0.807 |
| Sc5Ge3 | 7.904 | 5.856 | 2.72 | -0.909 |
| Sc5Sn3 | 8.364 | 6.036 | 2.88 | -0.772 |


## ScZ in Pm-3m (No. 221): Z = Ru, Rh, Pd and Cd (±5 kJ/mol per atom)

- ScRu: a 3.187 Å, volume per formula unit 32.4 Å³, Z–Sc distance 2.76 Å, energy of formation -99 kJ/mol
- ScRh: a 3.198 Å, volume per formula unit 32.7 Å³, Z–Sc distance 2.77 Å, energy of formation -202 kJ/mol
- ScPd: a 3.275 Å, volume per formula unit 35.1 Å³, Z–Sc distance 2.84 Å, energy of formation -178 kJ/mol
- ScCd: a 3.501 Å, volume per formula unit 42.9 Å³, Z–Sc distance 3.03 Å, energy of formation -60 kJ/mol


## J3Sc in P6_3/mmc (No. 194): J = Ho, Tm, Yb and Lu (±0.05 eV per atom)

| compound | a (Å) | c (Å) | volume per formula unit (Å³) | shortest distance from J (Å) | formation energy (eV per formula unit) |
| --- | --- | --- | --- | --- | --- |
| Ho3Sc | 6.968 | 5.505 | 115.7 | 3.39 | 0.08 |
| Tm3Sc | 6.930 | 5.474 | 113.8 | 3.38 | 0.08 |
| Yb3Sc | 7.196 | 5.818 | 130.4 | 3.52 | 0.61 |
| Lu3Sc | 6.928 | 5.414 | 112.5 | 3.35 | 0.05 |


## ScL in Fm-3m (No. 225): L = P, As, Sb and Bi

compound: ScP, ScAs, ScSb, ScBi
a (Å): 5.289, 5.444, 5.824, 5.939
volume per formula unit (Å³): 37.0, 40.3, 49.4, 52.4
L–Sc distance (Å): 2.64, 2.72, 2.91, 2.97
energy of formation (eV per formula unit): -3.31, -3.11, -2.19, -1.67


## ScE in Pm-3m (No. 221): E = Co, Rh and Ir (±1.2 kcal/mol per atom)

| compound | a (Å) | E–Sc distance (Å) | formation energy (kcal/mol) |
| --- | --- | --- | --- |
| ScCo | 3.130 | 2.71 | -18 |
| ScRh | 3.198 | 2.77 | -48 |
| ScIr | 3.200 | 2.77 | -47 |